# Relaxed crystal structures (calculated, machine-learned potential, ±0.05 eV/atom)

Er2Fe3Si5
Space group P4/mnc (No. 128), 40 atoms in the conventional cell
Cell: a = 10.316 Å, c = 5.411 Å
Er ×8 at 0.5699 0.2634 0.0000
Fe ×8 at 0.1231 0.8559 0.0000
Fe ×4 at 0.5000 0.0000 0.7500
Si ×4 at 0.5000 0.5000 0.7397
Si ×8 at 0.8228 0.3228 0.7500
Si ×8 at 0.9767 0.6806 0.0000
Volume 143.9 Å³ per formula unit, formation energy -0.650 eV/atom

Er3Fe2Si3
Space group Cmcm (No. 63), 32 atoms in the conventional cell
Cell: a = 4.057 Å, b = 10.342 Å, c = 13.472 Å
Er ×4 at 0.5000 0.3650 0.2500
Er ×8 at 0.5000 0.0802 0.1126
Fe ×8 at 0.5000 0.2146 0.5807
Si ×4 at 0.0000 0.1737 0.2500
Si ×8 at 0.5000 0.3801 0.0397
Volume 141.3 Å³ per formula unit, formation energy -0.701 eV/atom

ErFe10Si2
Space group Immm (No. 71), 26 atoms in the conventional cell
Cell: a = 4.744 Å, b = 8.285 Å, c = 8.358 Å
Er ×2 at 0.5000 0.0000 0.0000
Fe ×4 at 0.5000 0.0000 0.3604
Fe ×4 at 0.0000 0.8548 0.5000
Fe ×4 at 0.5000 0.2899 0.5000
Fe ×8 at 0.2500 0.2500 0.7500
Si ×4 at 0.0000 0.0000 0.7687
Volume 164.2 Å³ per formula unit, formation energy -0.196 eV/atom

Er4Fe29Si5
Space group P-1 (No. 2), 38 atoms in the conventional cell
Cell: a = 6.368 Å, b = 6.378 Å, c = 12.737 Å, α = 83.15 °, β = 81.52 °, γ = 83.18 °
Er ×2 at 0.3563 0.3282 0.6759
Er ×2 at 0.3458 0.3393 0.1752
Fe ×2 at 0.6720 0.6621 0.5752
Fe ×2 at 0.6636 0.6630 0.0782
Fe ×2 at 0.1587 0.6570 0.8327
Fe ×2 at 0.1479 0.6677 0.3350
Fe ×2 at 0.6560 0.1511 0.8258
Fe ×2 at 0.6434 0.1623 0.3241
Fe ×2 at 0.3205 0.6763 0.5067
Fe ×2 at 0.3143 0.6832 0.0045
Fe ×2 at 0.9934 0.3126 0.8421
Fe ×2 at 0.9841 0.3276 0.3405
Fe ×2 at 0.7351 0.9970 0.6336
Fe ×2 at 0.7234 0.0032 0.1371
Fe ×2 at 0.0035 0.9939 0.7504
Fe ×1 at 0.5000 0.0000 0.5000
Fe ×1 at 0.5000 0.0000 0.0000
Fe ×1 at 0.0000 0.5000 0.0000
Si ×1 at 0.0000 0.5000 0.5000
Si ×2 at 0.1170 0.0629 0.5585
Si ×2 at 0.1023 0.0999 0.0514
Volume 505.3 Å³ per formula unit, formation energy -0.075 eV/atom